# CaMg5 polymorphs (calculated, ±7 meV/atom)

1) P-62m, 154.5 Å³ per formula unit, energy above the lowest 0 meV/atom; a = 5.918 Å, c = 5.095 Å
   Ca (0.000, 0.000, 0.000): 12 Mg at 3.42–3.50 Å
   Mg (0.000, 0.594, 0.500): 8 Mg at 3.11 Å, 2 Ca at 3.50 Å
   Mg (0.667, 0.333, 0.000): 9 Mg at 3.12–3.42 Å, 3 Ca at 3.42 Å
2) C2/m, 153.1 Å³ per formula unit, energy above the lowest 26 meV/atom; a = 11.465 Å, b = 3.922 Å, c = 7.169 Å, β = 108.2 °
   Ca (0.000, 0.000, 0.000): 12 Mg at 3.32–3.58 Å, 2 Ca at 3.92 Å
   Mg (0.676, 0.000, 0.820): 7 Mg at 3.12–3.34 Å, 3 Ca at 3.35–3.53 Å
   Mg (0.672, 0.000, 0.352): 7 Mg at 3.03–3.34 Å, 2 Ca at 3.32 Å
   Mg (0.000, 0.000, 0.500): 8 Mg at 3.19–3.21 Å, 2 Ca at 3.58 Å
3) P-6m2, 155.9 Å³ per formula unit, energy above the lowest 94 meV/atom; a = 3.383 Å, c = 15.732 Å
   Ca (0.000, 0.000, 0.500): 6 Ca at 3.38 Å, 6 Mg at 3.45 Å
   Mg (0.667, 0.333, 0.319): 9 Mg at 3.19–3.38 Å, 3 Ca at 3.45 Å
   Mg (0.000, 0.000, 0.159): 12 Mg at 3.17–3.38 Å
   Mg (0.667, 0.333, 0.000): 12 Mg at 3.17–3.38 Å
4) Amm2, 154.7 Å³ per formula unit, energy above the lowest 47 meV/atom; a = 5.293 Å, b = 3.407 Å, c = 17.155 Å
   Ca (0.000, 0.500, 0.721): 10 Mg at 3.32–3.45 Å, 2 Ca at 3.41 Å
   Mg (0.500, 0.500, 0.502): 12 Mg at 3.18–3.41 Å
   Mg (0.500, 0.000, 0.659): 6 Mg at 3.18–3.41 Å, 4 Ca at 3.32 Å
   Mg (0.500, 0.500, 0.840): 8 Mg at 3.26–3.41 Å, 2 Ca at 3.35 Å
   Mg (0.000, 0.000, 0.895): 10 Mg at 3.15–3.41 Å, 2 Ca at 3.45 Å
   Mg (0.000, 0.000, 0.550): 10 Mg at 3.15–3.41 Å, 2 Ca at 3.39 Å
5) R32, 154.2 Å³ per formula unit, energy above the lowest 37 meV/atom; a = 5.713 Å, c = 16.366 Å
   Ca (0.333, 0.667, 0.167): 12 Mg at 3.30–3.34 Å
   Mg (0.992, 0.659, 0.333): 10 Mg at 3.22–3.34 Å, 2 Ca at 3.34 Å
   Mg (0.000, 0.000, 0.167): 3 Ca at 3.30 Å, 9 Mg at 3.30–3.34 Å

# CaMg5C6O18 polymorphs (±5 kcal/mol)

a) P-3, 288.4 Å³ per formula unit, energy above the lowest 0.0 kcal/mol
   Ca: 6 O at 2.34 Å
   Mg: 6 O at 2.05–2.11 Å
   C: 3 O at 1.28 Å
   O: 1 C at 1.28 Å, 1 to 2 Mg at 2.05–2.11 Å, 0 to 1 Ca at 2.34 Å
b) P-1, 288.8 Å³ per formula unit, energy above the lowest 6.5 kcal/mol
   Ca: 6 O at 2.29 Å
   Mg: 6 O at 2.03–2.16 Å
   C: 3 O at 1.28 Å
   O: 1 C at 1.28 Å, 1 to 2 Mg at 2.03–2.16 Å, 0 to 1 Ca at 2.29 Å

# CaMg6AlO8 polymorphs (±7 meV/atom)

1) Amm2, 164.0 Å³ per formula unit, relative energy 6 meV/atom; a = 8.380 Å, b = 6.275 Å, c = 6.237 Å
   Ca: 6 O at 2.21–2.28 Å
   Mg: 6 O at 2.06–2.26 Å
   Al: 4 O at 1.84–1.92 Å
   O: 0 to 1 Al at 1.84–1.92 Å, 4 to 6 Mg at 2.06–2.26 Å, 0 to 2 Ca at 2.21–2.28 Å

2) Amm2, 162.8 Å³ per formula unit, relative energy 0 meV/atom; a = 8.510 Å, b = 6.246 Å, c = 6.125 Å
   Ca: 6 O at 2.18–2.25 Å
   Mg: 6 O at 2.00–2.22 Å
   Al: 4 O at 1.79–2.16 Å
   O: 2 to 6 Mg at 2.00–2.22 Å, 0 to 1 Al at 1.79–2.16 Å, 0 to 2 Ca at 2.18–2.25 Å

# CaMg6CO8 polymorphs (±10 kJ/mol)

a) Amm2, 161.4 Å³ per formula unit, energy above the lowest 222.5 kJ/mol
   Ca: 6 O at 2.11–2.22 Å
   Mg: 6 O at 2.11–2.38 Å
   C: 2 O at 1.37 Å
   O: 4 to 6 Mg at 2.11–2.38 Å, 0 to 2 Ca at 2.11–2.22 Å, 0 to 1 C at 1.37 Å
b) C2, 167.6 Å³ per formula unit, energy above the lowest 0.0 kJ/mol
   Ca: 6 O at 2.23–2.68 Å
   Mg: 5 to 6 O at 2.03–2.25 Å
   C: 2 O at 1.31 Å
   O: 1 to 6 Mg at 2.03–2.25 Å, 0 to 2 Ca at 2.23–2.68 Å, 0 to 1 C at 1.31 Å